Relaxed crystal structures (computed, from a machine-learned potential, ±6 kJ/mol per atom)

### Na3ErP2O8
Space group Pca2_1 (No. 29), 112 atoms in the conventional cell
Cell: a = 13.667 Å, b = 5.234 Å, c = 18.367 Å
Na ×4 at 0.7851 0.4993 0.5097; neighbours 8 O at 2.30–2.93 Å
Na ×4 at 0.0473 0.5101 0.8523; neighbours 7 O at 2.25–2.94 Å
Na ×4 at 0.1418 0.5062 0.6734; neighbours 6 O at 2.26–2.54 Å
Na ×4 at 0.2033 0.0243 0.7693; neighbours 7 O at 2.25–2.85 Å
Na ×4 at 0.0314 0.9625 0.6116; neighbours 8 O at 2.30–2.87 Å
Na ×4 at 0.1089 0.0003 0.9502; neighbours 7 O at 2.31–3.03 Å
Er ×4 at 0.3919 0.5712 0.6946; neighbours 8 O at 2.25–2.97 Å
Er ×4 at 0.3587 0.9496 0.9290; neighbours 8 O at 2.24–3.06 Å
P ×4 at 0.5269 0.5272 0.5207; neighbours 4 O at 1.52–1.55 Å
P ×4 at 0.7771 0.5000 0.8471; neighbours 4 O at 1.52–1.55 Å
P ×4 at 0.4735 0.0193 0.7751; neighbours 4 O at 1.52–1.54 Å
P ×4 at 0.2747 0.0392 0.6020; neighbours 4 O at 1.52–1.55 Å
O ×4 at 0.1919 0.9290 0.6475; neighbours 1 P at 1.52 Å, 3 Na at 2.30–2.36 Å
O ×4 at 0.5321 0.7991 0.7402; neighbours 1 P at 1.54 Å, 1 Er at 2.41 Å, 4 Na at 2.51–2.67 Å
O ×4 at 0.1214 0.6272 0.5079; neighbours 1 P at 1.54 Å, 1 Er at 2.24 Å, 2 Na at 2.33–2.87 Å
O ×4 at 0.2193 0.7135 0.8865; neighbours 1 P at 1.55 Å, 1 Er at 2.40 Å, 4 Na at 2.43–2.71 Å
O ×4 at 0.5430 0.8114 0.5010; neighbours 1 P at 1.55 Å, 1 Er at 2.26 Å, 2 Na at 2.36–2.48 Å
O ×4 at 0.5561 0.5843 0.9753; neighbours 1 P at 1.52 Å, 3 Na at 2.30–2.34 Å
O ×4 at 0.0020 0.7271 0.7387; neighbours 1 P at 1.54 Å, 1 Er at 2.31 Å, 3 Na at 2.45–2.67 Å
O ×4 at 0.3680 0.8761 0.6105; neighbours 1 P at 1.54 Å, 1 Er at 2.25 Å, 3 Na at 2.39–3.03 Å
O ×4 at 0.3656 0.9597 0.7624; neighbours 1 P at 1.52 Å, 1 Na at 2.25 Å, 2 Er at 2.41–3.06 Å
O ×4 at 0.3853 0.5626 0.8564; neighbours 1 P at 1.52 Å, 1 Na at 2.25 Å, 2 Er at 2.45–2.97 Å
O ×4 at 0.7951 0.6811 0.6253; neighbours 1 P at 1.55 Å, 1 Er at 2.26 Å, 2 Na at 2.33–2.48 Å
O ×4 at 0.7512 0.5046 0.7657; neighbours 1 P at 1.54 Å, 3 Na at 2.26–2.85 Å, 1 Er at 2.36 Å
O ×4 at 0.9956 0.9645 0.8572; neighbours 1 P at 1.54 Å, 3 Na at 2.31–2.94 Å, 1 Er at 2.33 Å
O ×4 at 0.0051 0.4952 0.6029; neighbours 1 P at 1.54 Å, 3 Na at 2.27–2.82 Å, 1 Er at 2.31 Å
O ×4 at 0.2503 0.2410 0.8808; neighbours 1 P at 1.53 Å, 1 Er at 2.30 Å, 3 Na at 2.43–2.77 Å
O ×4 at 0.2508 0.0426 0.5199; neighbours 1 P at 1.54 Å, 1 Er at 2.29 Å, 3 Na at 2.32–2.88 Å
Volume 164.2 Å³ per formula unit, formation energy −3918 kJ/mol

### ErO2
Space group P-1 (No. 2), 6 atoms in the conventional cell
Cell: a = 3.519 Å, b = 4.208 Å, c = 6.017 Å, α = 71.80 °, β = 79.98 °, γ = 89.78 °
Er ×2 at 0.2022 0.1672 0.1889; neighbours 7 O at 2.22–2.43 Å
O ×2 at 0.3900 0.8303 0.5352; neighbours 1 O at 1.53 Å, 3 Er at 2.33–2.43 Å
O ×2 at 0.2303 0.7279 0.0553; neighbours 4 Er at 2.22–2.24 Å
Volume 41.6 Å³ per formula unit, formation energy −931 kJ/mol

### Na6CaHf7Si6S6O48
Space group P1 (No. 1), 222 atoms in the conventional cell
Cell: a = 8.926 Å, b = 15.536 Å, c = 22.648 Å, α = 90.06 °, β = 90.36 °, γ = 90.16 °
Na: neighbours 5 to 8 O at 2.20–3.01 Å
Ca: neighbours 6 O at 2.16–2.37 Å
Hf: neighbours 6 O at 1.89–2.32 Å
Si: neighbours 4 O at 1.57–1.66 Å
S: neighbours 4 O at 1.44–1.49 Å
O: neighbours 0 to 1 Si at 1.57–1.66 Å, 0 to 1 Hf at 1.89–2.32 Å, 0 to 3 Na at 2.20–3.01 Å, 0 to 1 S at 1.44–1.49 Å, 0 to 1 Ca at 2.16–2.37 Å
Volume 1046.8 Å³ per formula unit, formation energy −19638 kJ/mol

### USi3
Space group Pm-3m (No. 221), 4 atoms in the conventional cell
Cell: a = 4.010 Å
U ×1 at 0.0000 0.0000 0.0000; neighbours 12 Si at 2.84 Å, 6 U at 4.01 Å
Si ×3 at 0.0000 0.5000 0.5000; neighbours 4 U at 2.84 Å
Volume 64.5 Å³ per formula unit, formation energy −142 kJ/mol

### DyMn2SiGe
Space group I4mm (No. 107), 10 atoms in the conventional cell
Cell: a = 3.916 Å, c = 10.610 Å
Dy ×2 at 0.5000 0.5000 0.5021; neighbours 4 Ge at 3.03 Å, 4 Si at 3.03 Å, 8 Mn at 3.25–3.34 Å, 4 Dy at 3.92 Å
Mn ×4 at 0.0000 0.5000 0.7467; neighbours 2 Si at 2.38 Å, 2 Ge at 2.45 Å, 4 Mn at 2.77 Å, 4 Dy at 3.25–3.34 Å
Si ×2 at 0.0000 0.0000 0.6188; neighbours 4 Mn at 2.38 Å, 1 Ge at 2.47 Å, 4 Dy at 3.03 Å
Ge ×2 at 0.5000 0.5000 0.8856; neighbours 4 Mn at 2.45 Å, 1 Si at 2.47 Å, 4 Dy at 3.03 Å
Volume 81.3 Å³ per formula unit, formation energy −302 kJ/mol

### MgCo4Ni2O12
Space group Cm (No. 8), 38 atoms in the conventional cell
Cell: a = 4.826 Å, b = 8.358 Å, c = 9.315 Å, β = 99.85 °
Mg ×2 at 0.9147 0.5000 0.2458; neighbours 6 O at 2.09–2.12 Å
Co ×4 at 0.9942 0.6680 0.9826; neighbours 6 O at 1.84–1.94 Å
Co ×4 at 0.0020 0.1664 0.5109; neighbours 6 O at 1.85–1.91 Å
Ni ×2 at 0.4926 0.5000 0.9858; neighbours 6 O at 1.86–1.92 Å
Ni ×2 at 0.0061 0.5000 0.5235; neighbours 6 O at 1.86–1.88 Å
O ×2 at 0.6488 0.5000 0.4052; neighbours 1 Ni at 1.88 Å, 2 Co at 1.91 Å, 1 Mg at 2.12 Å
O ×2 at 0.7928 0.5000 0.8832; neighbours 2 Co at 1.86 Å, 1 Ni at 1.87 Å
O ×2 at 0.1881 0.5000 0.0938; neighbours 2 Co at 1.89 Å, 1 Ni at 1.92 Å, 1 Mg at 2.09 Å
O ×4 at 0.7016 0.6619 0.0943; neighbours 1 Ni at 1.88 Å, 2 Co at 1.89–1.94 Å, 1 Mg at 2.09 Å
O ×2 at 0.3807 0.5000 0.6152; neighbours 2 Co at 1.85 Å, 1 Ni at 1.86 Å
O ×4 at 0.8644 0.6717 0.6154; neighbours 2 Co at 1.85 Å, 1 Ni at 1.86 Å
O ×4 at 0.1262 0.6590 0.4051; neighbours 1 Ni at 1.88 Å, 2 Co at 1.91 Å, 1 Mg at 2.12 Å
O ×4 at 0.2942 0.6670 0.8835; neighbours 2 Co at 1.84 Å, 1 Ni at 1.86 Å
Volume 185.1 Å³ per formula unit, formation energy −2228 kJ/mol